## Relaxed crystal structures (calculated, from a machine-learned potential, ±0.7 kcal/mol per atom)

Mn5WP6O24
Space group P1 (No. 1), 36 atoms in the conventional cell
Cell: a = 8.501 Å, b = 8.508 Å, c = 8.608 Å, α = 118.68 °, β = 91.17 °, γ = 119.55 °
Mn ×1 at 0.9975 0.0117 0.0200; neighbours 6 O at 2.09–2.54 Å
Mn ×1 at 0.6429 0.7083 0.3522; neighbours 6 O at 2.05–2.28 Å
Mn ×1 at 0.4995 0.9984 0.4992; neighbours 6 O at 2.14–2.30 Å
Mn ×1 at 0.8563 0.2974 0.1448; neighbours 6 O at 1.86–2.25 Å
Mn ×1 at 0.3528 0.2823 0.6431; neighbours 6 O at 1.88–2.22 Å
P ×1 at 0.5495 0.7821 0.7468; neighbours 4 O at 1.50–1.62 Å
P ×1 at 0.2466 0.4927 0.0483; neighbours 4 O at 1.48–1.60 Å
P ×1 at 0.9570 0.2080 0.4552; neighbours 4 O at 1.50–1.60 Å
P ×1 at 0.0484 0.8045 0.5453; neighbours 4 O at 1.48–1.61 Å
P ×1 at 0.7444 0.4987 0.9520; neighbours 4 O at 1.49–1.61 Å
P ×1 at 0.4624 0.2048 0.2480; neighbours 4 O at 1.49–1.62 Å
W ×1 at 0.1478 0.7102 0.8535; neighbours 6 O at 1.83–1.96 Å
O ×1 at 0.3054 0.3758 0.8974; neighbours 1 P at 1.48 Å, 1 Mn at 2.07 Å
O ×1 at 0.1169 0.1879 0.4940; neighbours 1 P at 1.50 Å, 1 Mn at 1.91 Å
O ×1 at 0.4940 0.5571 0.6782; neighbours 1 P at 1.50 Å, 1 Mn at 1.88 Å
O ×1 at 0.7395 0.9531 0.9059; neighbours 1 P at 1.51 Å, 2 Mn at 2.09–2.25 Å
O ×1 at 0.3868 0.7987 0.8339; neighbours 1 P at 1.62 Å, 1 W at 1.83 Å
O ×1 at 0.5342 0.8217 0.5965; neighbours 1 P at 1.50 Å, 2 Mn at 2.16–2.28 Å
O ×1 at 0.0793 0.3254 0.0711; neighbours 1 P at 1.54 Å, 2 Mn at 1.95–2.20 Å
O ×1 at 0.4003 0.6921 0.2341; neighbours 1 P at 1.51 Å, 2 Mn at 2.18 Å
O ×1 at 0.0072 0.5891 0.3949; neighbours 1 P at 1.49 Å, 1 Mn at 2.01 Å
O ×1 at 0.7698 0.0611 0.4654; neighbours 1 P at 1.50 Å, 2 Mn at 2.15–2.25 Å
O ×1 at 0.0983 0.8394 0.7456; neighbours 1 P at 1.61 Å, 1 W at 1.92 Å, 1 Mn at 2.54 Å
O ×1 at 0.8129 0.3845 0.9932; neighbours 1 P at 1.51 Å, 1 Mn at 1.89 Å
O ×1 at 0.1631 0.5868 0.9749; neighbours 1 P at 1.60 Å, 1 W at 1.84 Å
O ×1 at 0.9348 0.1833 0.2663; neighbours 1 P at 1.53 Å, 2 Mn at 2.02–2.18 Å
O ×1 at 0.2418 0.9845 0.5596; neighbours 1 P at 1.55 Å, 2 Mn at 1.92–2.22 Å
O ×1 at 0.0250 0.4501 0.6171; neighbours 1 P at 1.60 Å, 1 W at 1.85 Å
O ×1 at 0.5791 0.3217 0.7629; neighbours 1 P at 1.54 Å, 2 Mn at 1.96–2.30 Å
O ×1 at 0.9093 0.6564 0.9063; neighbours 1 P at 1.61 Å, 1 W at 1.96 Å, 1 Mn at 2.36 Å
O ×1 at 0.4585 0.1717 0.4061; neighbours 1 P at 1.51 Å, 2 Mn at 2.14–2.22 Å
O ×1 at 0.6137 0.1841 0.1680; neighbours 1 P at 1.52 Å, 1 Mn at 1.86 Å
O ×1 at 0.2561 0.9964 0.0850; neighbours 1 P at 1.62 Å, 1 W at 1.95 Å, 1 Mn at 2.34 Å
O ×1 at 0.4637 0.3955 0.2857; neighbours 1 P at 1.49 Å, 1 Mn at 2.06 Å
O ×1 at 0.8919 0.8362 0.5410; neighbours 1 P at 1.48 Å, 1 Mn at 2.05 Å
O ×1 at 0.7130 0.6481 0.1087; neighbours 1 P at 1.49 Å, 1 Mn at 2.08 Å
Volume 447.4 Å³ per formula unit, formation energy −1962 kcal/mol

Mn7WP12O48
Space group P1 (No. 1), 68 atoms in the conventional cell
Cell: a = 8.072 Å, b = 8.364 Å, c = 11.284 Å, α = 89.42 °, β = 89.48 °, γ = 89.84 °
Mn: neighbours 6 O at 1.82–1.98 Å
P: neighbours 4 O at 1.50–1.59 Å
W: neighbours 6 O at 1.86–1.90 Å
O: neighbours 1 P at 1.50–1.59 Å, 0 to 1 Mn at 1.82–1.98 Å, 0 to 1 W at 1.86–1.90 Å
Volume 761.8 Å³ per formula unit, formation energy −3319 kcal/mol

Zn9Mn3P8O32
Space group P-1 (No. 2), 52 atoms in the conventional cell
Cell: a = 5.042 Å, b = 11.366 Å, c = 11.379 Å, α = 96.86 °, β = 93.12 °, γ = 93.08 °
Mn ×1 at 0.0000 0.5000 0.0000; neighbours 6 O at 2.09–2.25 Å
Mn ×1 at 0.5000 0.0000 0.0000; neighbours 6 O at 2.10–2.25 Å
Mn ×1 at 0.5000 0.5000 0.5000; neighbours 6 O at 2.09–2.25 Å
Zn ×2 at 0.4123 0.1221 0.7589; neighbours 5 O at 1.94–2.34 Å
Zn ×2 at 0.4168 0.6240 0.2579; neighbours 4 O at 1.94–2.00 Å
Zn ×2 at 0.9270 0.7592 0.6193; neighbours 4 O at 1.94–2.00 Å
Zn ×2 at 0.9175 0.2584 0.1251; neighbours 4 O at 1.94–2.01 Å
Zn ×1 at 0.0000 0.0000 0.5000; neighbours 6 O at 1.99–2.20 Å
P ×2 at 0.4713 0.8072 0.4963; neighbours 4 O at 1.52–1.55 Å
P ×2 at 0.4634 0.3031 0.9989; neighbours 4 O at 1.52–1.55 Å
P ×2 at 0.9614 0.9975 0.8000; neighbours 4 O at 1.52–1.55 Å
P ×2 at 0.9629 0.4986 0.3044; neighbours 4 O at 1.52–1.55 Å
O ×2 at 0.5699 0.6972 0.5504; neighbours 1 P at 1.55 Å, 1 Zn at 1.98 Å, 1 Mn at 2.25 Å
O ×2 at 0.5651 0.1933 0.0523; neighbours 1 P at 1.55 Å, 1 Zn at 1.99 Å, 1 Mn at 2.21 Å
O ×2 at 0.0600 0.0514 0.6902; neighbours 1 P at 1.55 Å, 2 Zn at 1.99–2.17 Å
O ×2 at 0.0643 0.5514 0.1944; neighbours 1 P at 1.55 Å, 1 Zn at 1.98 Å, 1 Mn at 2.22 Å
O ×2 at 0.4562 0.7807 0.3599; neighbours 1 P at 1.54 Å, 2 Zn at 1.97–2.00 Å
O ×2 at 0.4554 0.2794 0.8623; neighbours 1 P at 1.54 Å, 2 Zn at 1.97–2.01 Å
O ×2 at 0.9551 0.8608 0.7767; neighbours 1 P at 1.54 Å, 2 Zn at 1.97–2.00 Å
O ×2 at 0.9552 0.3617 0.2816; neighbours 1 P at 1.54 Å, 2 Zn at 1.97–2.01 Å
O ×2 at 0.1929 0.8370 0.5337; neighbours 1 P at 1.53 Å, 2 Zn at 1.94–2.20 Å
O ×2 at 0.1817 0.3299 0.0337; neighbours 1 P at 1.53 Å, 1 Zn at 1.94 Å, 1 Mn at 2.25 Å
O ×2 at 0.6809 0.0317 0.8293; neighbours 1 P at 1.53 Å, 1 Zn at 1.94 Å, 1 Mn at 2.25 Å
O ×2 at 0.6808 0.5332 0.3306; neighbours 1 P at 1.53 Å, 1 Zn at 1.94 Å, 1 Mn at 2.24 Å
O ×2 at 0.6746 0.9087 0.5391; neighbours 1 P at 1.52 Å, 1 Zn at 1.99 Å
O ×2 at 0.6613 0.4057 0.0450; neighbours 1 P at 1.52 Å, 1 Mn at 2.09 Å
O ×2 at 0.1621 0.0437 0.9019; neighbours 1 P at 1.52 Å, 1 Mn at 2.10 Å, 1 Zn at 2.34 Å
O ×2 at 0.1601 0.5455 0.4069; neighbours 1 P at 1.52 Å, 1 Mn at 2.09 Å
Volume 645.2 Å³ per formula unit, formation energy −2835 kcal/mol

ZnMn2P2O8
Space group C2/c (No. 15), 104 atoms in the conventional cell
Cell: a = 15.819 Å, b = 4.905 Å, c = 16.966 Å, β = 115.49 °
Mn ×8 at 0.8655 0.4263 0.0376; neighbours 6 O at 2.09–2.61 Å
Mn ×4 at 0.0000 0.0000 0.0000; neighbours 6 O at 2.08–2.34 Å
Mn ×4 at 0.0000 0.6994 0.7500; neighbours 4 O at 2.00–2.02 Å
Zn ×8 at 0.7365 0.4322 0.1661; neighbours 5 O at 2.05–2.18 Å
P ×8 at 0.6006 0.9713 0.1329; neighbours 4 O at 1.53 Å
P ×8 at 0.1574 0.9469 0.3778; neighbours 4 O at 1.51–1.55 Å
O ×8 at 0.3789 0.3203 0.8882; neighbours 1 P at 1.54 Å, 1 Zn at 2.05 Å, 1 Mn at 2.22 Å
O ×8 at 0.7546 0.1303 0.0804; neighbours 1 P at 1.55 Å, 2 Mn at 2.10–2.61 Å, 1 Zn at 2.18 Å
O ×8 at 0.1013 0.9918 0.4321; neighbours 1 P at 1.55 Å, 2 Mn at 2.20–2.34 Å
O ×8 at 0.4216 0.8493 0.9480; neighbours 1 P at 1.54 Å, 2 Mn at 2.08–2.10 Å
O ×8 at 0.1067 0.0384 0.2839; neighbours 1 P at 1.51 Å, 1 Mn at 2.00 Å
O ×8 at 0.1845 0.3575 0.8847; neighbours 1 P at 1.54 Å, 1 Zn at 2.07 Å, 1 Mn at 2.09 Å
O ×8 at 0.9886 0.5249 0.8526; neighbours 1 P at 1.53 Å, 2 Mn at 2.02–2.27 Å
O ×8 at 0.1868 0.4116 0.7106; neighbours 1 P at 1.54 Å, 2 Zn at 2.06–2.13 Å
Volume 148.6 Å³ per formula unit, formation energy −719 kcal/mol